## Crystal structures (calculated, from a machine-learned potential, ±0.04 eV per atom)

### MgPb2UO6
Space group P2_1/c (No. 14), 20 atoms in the conventional cell
Cell: a = 5.720 Å, b = 5.765 Å, c = 10.122 Å, β = 123.49 °
Mg ×2 at 0.0000 0.0000 0.5000; neighbours 6 O at 2.10–2.13 Å
U ×2 at 0.5000 0.0000 0.0000; neighbours 6 O at 2.02–2.18 Å
Pb ×4 at 0.7797 0.9584 0.7567; neighbours 7 O at 2.39–2.97 Å
O ×4 at 0.8176 0.5232 0.7535; neighbours 1 Mg at 2.11 Å, 1 U at 2.18 Å, 2 Pb at 2.39–2.52 Å
O ×4 at 0.2177 0.6970 0.5161; neighbours 1 U at 2.05 Å, 1 Mg at 2.10 Å, 2 Pb at 2.59–2.67 Å
O ×4 at 0.6750 0.7886 0.4771; neighbours 1 U at 2.02 Å, 1 Mg at 2.13 Å, 3 Pb at 2.73–2.97 Å
Volume 139.2 Å³ per formula unit, formation energy -23.86 eV per formula unit

### MgPbVO3
Space group Cm (No. 8), 12 atoms in the conventional cell
Cell: a = 11.149 Å, b = 3.694 Å, c = 3.972 Å, β = 108.95 °
Mg ×2 at 0.0957 0.5000 0.5911; neighbours 5 O at 2.01–2.07 Å
V ×2 at 0.2182 0.0000 0.1977; neighbours 5 O at 1.97–2.08 Å
Pb ×2 at 0.4066 0.5000 0.8946; neighbours 4 O at 2.53–2.91 Å
O ×2 at 0.4019 0.0000 0.4552; neighbours 1 V at 1.97 Å, 1 Mg at 2.05 Å, 4 Pb at 2.53–2.91 Å
O ×2 at 0.1700 0.0000 0.6610; neighbours 2 Mg at 2.01 Å, 2 V at 2.02–2.08 Å
O ×2 at 0.1480 0.5000 0.1413; neighbours 2 V at 1.99 Å, 2 Mg at 2.05–2.07 Å
Volume 77.3 Å³ per formula unit, formation energy -11.53 eV per formula unit